# Crystal structure (computed, ±0.05 eV/atom)

LiMgCd2
Space group Fm-3m (No. 225), 16 atoms in the conventional cell
Cell: a = 6.759 Å
Li ×4 at 0.0000 0.0000 0.5000
Mg ×4 at 0.0000 0.5000 0.5000
Cd ×8 at 0.7500 0.2500 0.2500
Volume 77.2 Å³ per formula unit, formation energy -0.163 eV/atom
Same arrangement of atoms: Lu2TcAl, Sm2ZnAl, Lu2CuAu, Sc2MnC

* * *

# Crystal structures (±0.05 eV per atom)

### KNaMg6
Space group Amm2 (No. 38), 16 atoms in the conventional cell
Cell: a = 5.328 Å, b = 6.944 Å, c = 11.963 Å
K ×2 at 0.0000 0.5000 0.3183
Na ×2 at 0.5000 0.5000 0.1604
Mg ×4 at 0.0000 0.2297 0.0739
Mg ×2 at 0.0000 0.5000 0.8439
Mg ×4 at 0.5000 0.2666 0.9277
Mg ×2 at 0.5000 0.5000 0.6741
Volume 221.3 Å³ per formula unit, formation energy 1.45 eV per formula unit

### Tb2Se3
Space group I-42d (No. 122), 80 atoms in the conventional cell
Cell: a = 8.612 Å, c = 25.874 Å
Tb ×16 at 0.2590 0.1329 0.5395
Tb ×8 at 0.5000 0.0000 0.0836
Tb ×8 at 0.8812 0.2500 0.1250
Se ×16 at 0.1816 0.0712 0.1045
Se ×16 at 0.5683 0.3225 0.0661
Se ×16 at 0.6767 0.5793 0.2667
Volume 119.9 Å³ per formula unit, formation energy -10.70 eV per formula unit